# Crystal structures (computed, machine-learned potential, ±0.03 eV/atom)

Co3V2Te3O16
Space group Cm (No. 8), 48 atoms in the conventional cell
Cell: a = 10.591 Å, b = 5.951 Å, c = 9.066 Å, β = 91.57 °
V ×2 at 0.3142 0.0000 0.4965
V ×2 at 0.1352 0.5000 0.0406
Co ×2 at 0.1802 0.0000 0.7974
Co ×4 at 0.0734 0.2505 0.2999
Te ×4 at 0.4293 0.7505 0.7824
Te ×2 at 0.3238 0.5000 0.2879
O ×4 at 0.3980 0.7519 0.3994
O ×2 at 0.4892 0.0000 0.6566
O ×2 at 0.3622 0.0000 0.9017
O ×2 at 0.0030 0.0000 0.6723
O ×2 at 0.4818 0.5000 0.1949
O ×4 at 0.2802 0.7760 0.6674
O ×2 at 0.3572 0.5000 0.8924
O ×2 at 0.1724 0.0000 0.4163
O ×4 at 0.2359 0.2907 0.1519
O ×2 at 0.1721 0.5000 0.3979
O ×4 at 0.0829 0.2544 0.8917
O ×2 at 0.0105 0.5000 0.1447
Volume 285.6 Å³ per formula unit, formation energy -1.408 eV/atom

Co5TiO12
Space group Cm (No. 8), 36 atoms in the conventional cell
Cell: a = 4.895 Å, b = 8.478 Å, c = 8.810 Å, β = 100.61 °
Ti ×2 at 0.5074 0.5000 0.0198
Co ×2 at 0.9990 0.5000 0.4995
Co ×4 at 0.4990 0.6666 0.4995
Co ×4 at 0.9987 0.6667 0.9935
O ×2 at 0.3678 0.5000 0.6060
O ×2 at 0.1299 0.0000 0.3916
O ×2 at 0.1866 0.5000 0.1114
O ×2 at 0.3030 0.0000 0.8882
O ×4 at 0.7134 0.6756 0.1114
O ×4 at 0.2942 0.6696 0.8882
O ×4 at 0.6306 0.8333 0.3937
O ×4 at 0.3674 0.8334 0.6055
Volume 179.7 Å³ per formula unit, formation energy -1.228 eV/atom

CoTiO3
Space group P-1 (No. 2), 10 atoms in the conventional cell
Cell: a = 5.398 Å, b = 5.834 Å, c = 5.845 Å, α = 95.78 °, β = 116.84 °, γ = 90.09 °
Ti ×2 at 0.2252 0.4021 0.4497
Co ×2 at 0.0868 0.8228 0.1702
O ×2 at 0.1029 0.1595 0.2059
O ×2 at 0.0717 0.3713 0.6734
O ×2 at 0.4010 0.6336 0.3322
Volume 81.6 Å³ per formula unit, formation energy -2.341 eV/atom

Co3Ti6O16
Space group P2_1 (No. 4), 50 atoms in the conventional cell
Cell: a = 8.274 Å, b = 8.317 Å, c = 8.312 Å, β = 90.21 °
Ti ×2 at 0.8668 0.1135 0.8896
Ti ×2 at 0.8925 0.6303 0.3938
Ti ×2 at 0.8821 0.3510 0.1375
Ti ×2 at 0.6178 0.3788 0.8897
Ti ×2 at 0.6355 0.6372 0.6385
Ti ×2 at 0.6486 0.8913 0.3677
Co ×2 at 0.7461 0.2585 0.5087
Co ×2 at 0.7602 0.7406 0.0086
Co ×2 at 0.4963 0.0064 0.7402
O ×2 at 0.8522 0.3894 0.3656
O ×2 at 0.8827 0.1398 0.6367
O ×2 at 0.8485 0.3501 0.9036
O ×2 at 0.8575 0.8546 0.3722
O ×2 at 0.8786 0.1360 0.1112
O ×2 at 0.8535 0.6230 0.6076
O ×2 at 0.8903 0.8854 0.8810
O ×2 at 0.8974 0.6061 0.1456
O ×2 at 0.6138 0.1136 0.3969
O ×2 at 0.6352 0.1353 0.8556
O ×2 at 0.6134 0.3927 0.6396
O ×2 at 0.6321 0.3945 0.1151
O ×2 at 0.6361 0.6399 0.3871
O ×2 at 0.6059 0.8618 0.6111
O ×2 at 0.6312 0.6091 0.8604
O ×2 at 0.6089 0.8611 0.1412
Volume 286.0 Å³ per formula unit, formation energy -2.606 eV/atom

Co2TiO6
Space group C2/m (No. 12), 18 atoms in the conventional cell
Cell: a = 11.866 Å, b = 2.888 Å, c = 5.524 Å, β = 100.21 °
Ti ×2 at 0.0000 0.0000 0.5000
Co ×4 at 0.8307 0.5000 0.1662
O ×4 at 0.8330 0.0000 0.3866
O ×4 at 0.5085 0.0000 0.7368
O ×4 at 0.6748 0.5000 0.0563
Volume 93.2 Å³ per formula unit, formation energy -1.580 eV/atom

Co3Ti3O
Space group Fd-3m (No. 227), 112 atoms in the conventional cell, origin choice 2
Cell: a = 10.981 Å
Ti ×48 at 0.6250 0.1250 0.3194
Co ×16 at 0.7500 0.5000 0.2500
Co ×32 at 0.4560 0.2940 0.9560
O ×16 at 0.7500 0.0000 0.2500
Volume 82.8 Å³ per formula unit, formation energy -1.022 eV/atom

TlCoO3
Space group Pnma (No. 62), 20 atoms in the conventional cell
Cell: a = 5.285 Å, b = 7.432 Å, c = 5.178 Å
Tl ×4 at 0.4531 0.2500 0.5152
Co ×4 at 0.0000 0.5000 0.5000
O ×4 at 0.9574 0.7500 0.6045
O ×8 at 0.7083 0.0575 0.7054
Volume 50.8 Å³ per formula unit, formation energy -1.009 eV/atom

TlCoO3
Space group R-3 (No. 148), 30 atoms in the conventional cell
Cell: a = 5.164 Å, c = 14.316 Å
Tl ×6 at 0.6667 0.3333 0.2075
Co ×6 at 0.3333 0.6667 0.3274
O ×18 at 0.0454 0.3159 0.2593
Volume 55.1 Å³ per formula unit, formation energy -1.001 eV/atom

---

# Crystal structures (±0.9 kcal/mol per atom)

### CoU2O6
Space group P321 (No. 150), 27 atoms in the conventional cell
Cell: a = 9.089 Å, c = 4.984 Å
U ×3 at 0.6436 0.0000 0.0000
U ×3 at 0.0000 0.3089 0.5000
Co ×2 at 0.6667 0.3333 0.4956
Co ×1 at 0.0000 0.0000 0.0000
O ×6 at 0.5416 0.1112 0.2638
O ×6 at 0.7774 0.9022 0.7740
O ×6 at 0.2260 0.4446 0.2725
Volume 118.8 Å³ per formula unit, formation energy -625 kcal/mol
Same arrangement of atoms: Lu2TeO6, Sr2CaI6, Tl2TeO6, In2TeO6

---

### Co3U2O8
Space group P1 (No. 1), 26 atoms in the conventional cell
Cell: a = 5.571 Å, b = 7.234 Å, c = 11.974 Å, α = 89.99 °, β = 82.99 °, γ = 89.80 °
U ×1 at 0.9703 0.5003 0.7385
U ×1 at 0.9905 0.0000 0.2353
U ×1 at 0.9864 0.5002 0.2908
U ×1 at 0.0269 0.0001 0.7842
Co ×1 at 0.1163 0.2526 0.0066
Co ×1 at 0.9541 0.7160 0.5160
Co ×1 at 0.4753 0.4998 0.5004
Co ×1 at 0.9574 0.2855 0.5160
Co ×1 at 0.1184 0.7468 0.0068
Co ×1 at 0.5627 1.0000 0.0293
O ×1 at 0.9573 0.1981 0.3661
O ×1 at 0.0781 0.7062 0.1591
O ×1 at 0.0627 0.7023 0.8639
O ×1 at 0.9308 0.2139 0.6698
O ×1 at 0.3332 0.9990 0.7165
O ×1 at 0.9492 0.8018 0.3658
O ×1 at 0.2826 0.4992 0.6535
O ×1 at 0.0631 0.2977 0.8635
O ×1 at 0.6422 0.4980 0.3367
O ×1 at 0.0717 0.2936 0.1587
O ×1 at 0.9305 0.7865 0.6699
O ×1 at 0.7232 0.0010 0.8801
O ×1 at 0.7607 0.5005 0.5735
O ×1 at 0.1736 0.5015 0.4387
O ×1 at 0.6683 0.9995 0.1682
O ×1 at 0.2223 0.9998 0.0227
Volume 239.5 Å³ per formula unit, formation energy -619 kcal/mol